## Relaxed crystal structures (computed, ±0.03 eV/atom)

### KNbCl6
Space group I-4 (No. 82), 16 atoms in the conventional cell
Cell: a = 6.878 Å, c = 9.731 Å
K ×2 at 0.5000 0.0000 0.2500; neighbours 12 Cl at 3.43–3.45 Å
Nb ×2 at 0.0000 0.0000 0.0000; neighbours 6 Cl at 2.35 Å
Cl ×8 at 0.7606 0.7565 0.0001; neighbours 1 Nb at 2.35 Å, 2 K at 3.43–3.45 Å
Cl ×4 at 0.0000 0.0000 0.2414; neighbours 1 Nb at 2.35 Å, 2 K at 3.44 Å
Volume 230.2 Å³ per formula unit, formation energy -1.626 eV/atom

### KNbCl6
Space group Pmn2_1 (No. 31), 16 atoms in the conventional cell
Cell: a = 6.872 Å, b = 6.871 Å, c = 9.715 Å
K ×2 at 0.5000 0.2517 0.7433; neighbours 12 Cl at 3.42–3.45 Å
Nb ×2 at 0.5000 0.7508 0.9930; neighbours 6 Cl at 2.35 Å
Cl ×4 at 0.7582 0.4910 0.4931; neighbours 1 Nb at 2.35 Å, 2 K at 3.43 Å
Cl ×2 at 0.5000 0.7499 0.7512; neighbours 1 Nb at 2.35 Å, 2 K at 3.42–3.45 Å
Cl ×4 at 0.7417 0.9924 0.9927; neighbours 1 Nb at 2.35 Å, 2 K at 3.44 Å
Cl ×2 at 0.0000 0.2493 0.7347; neighbours 1 Nb at 2.35 Å, 2 K at 3.44 Å
Volume 229.4 Å³ per formula unit, formation energy -1.626 eV/atom

### KNb2Cl11
Space group P-1 (No. 2), 28 atoms in the conventional cell
Cell: a = 6.642 Å, b = 6.756 Å, c = 16.912 Å, α = 79.29 °, β = 79.02 °, γ = 86.35 °
K ×2 at 0.7465 0.7445 0.5079; neighbours 11 Cl at 3.16–3.76 Å
Nb ×2 at 0.3310 0.8270 0.3338; neighbours 6 Cl at 2.26–2.52 Å
Nb ×2 at 0.8257 0.3243 0.0909; neighbours 6 Cl at 2.25–2.57 Å
Cl ×2 at 0.2510 0.7752 0.4875; neighbours 1 Nb at 2.52 Å, 4 K at 3.26–3.50 Å
Cl ×2 at 0.6047 0.0143 0.3462; neighbours 1 Nb at 2.34 Å, 2 K at 3.26–3.61 Å
Cl ×2 at 0.5398 0.5336 0.3498; neighbours 1 Nb at 2.35 Å, 2 K at 3.16–3.76 Å
Cl ×2 at 0.4006 0.8629 0.1960; neighbours 1 Nb at 2.26 Å
Cl ×2 at 0.0438 0.6275 0.3501; neighbours 1 Nb at 2.35 Å, 2 K at 3.20–3.55 Å
Cl ×2 at 0.1199 0.1160 0.3340; neighbours 1 Nb at 2.33 Å, 1 K at 3.28 Å
Cl ×2 at 0.9103 0.0151 0.1537; neighbours 1 Nb at 2.25 Å
Cl ×2 at 0.5041 0.3755 0.1567; neighbours 1 Nb at 2.25 Å
Cl ×2 at 0.7165 0.2078 0.9872; neighbours 1 Nb at 2.30 Å
Cl ×2 at 0.9725 0.4889 0.1720; neighbours 1 Nb at 2.30 Å
Cl ×2 at 0.1832 0.3304 0.0000; neighbours 2 Nb at 2.55–2.57 Å
Volume 365.8 Å³ per formula unit, formation energy -1.541 eV/atom

### KNb8Cl20
Space group Pm (No. 6), 87 atoms in the conventional cell
Cell: a = 9.218 Å, b = 17.731 Å, c = 13.328 Å, β = 90.14 °
K ×1 at 0.3235 0.5000 0.7447; neighbours 10 Cl at 3.21–3.41 Å
K ×1 at 0.3243 0.5000 0.2557; neighbours 10 Cl at 3.20–3.40 Å
K ×1 at 0.6768 0.0000 0.2527; neighbours 10 Cl at 3.19–3.35 Å
Nb ×2 at 0.3516 0.2199 0.6099; neighbours 5 Cl at 2.42–2.62 Å
Nb ×2 at 0.6499 0.2778 0.6102; neighbours 5 Cl at 2.43–2.63 Å, 1 Nb at 2.90 Å
Nb ×2 at 0.6489 0.2783 0.3909; neighbours 5 Cl at 2.44–2.64 Å
Nb ×2 at 0.3513 0.2205 0.3904; neighbours 5 Cl at 2.43–2.63 Å, 1 Nb at 2.89 Å
Nb ×1 at 0.9406 0.0000 0.9978; neighbours 5 Cl at 2.44–2.58 Å
Nb ×1 at 0.0564 0.5000 0.0006; neighbours 5 Cl at 2.47–2.59 Å, 4 Nb at 2.90 Å
Nb ×2 at 0.1613 0.0831 0.8885; neighbours 5 Cl at 2.43–2.62 Å, 1 Nb at 2.90 Å
Nb ×2 at 0.8374 0.4169 0.8900; neighbours 5 Cl at 2.44–2.61 Å, 2 Nb at 2.89 Å
Nb ×2 at 0.8377 0.4169 0.1109; neighbours 5 Cl at 2.44–2.62 Å, 2 Nb at 2.89 Å
Nb ×2 at 0.1614 0.0828 0.1093; neighbours 5 Cl at 2.44–2.63 Å
Nb ×2 at 0.4209 0.3565 0.5004; neighbours 5 Cl at 2.43–2.72 Å, 1 Nb at 2.89 Å
Nb ×2 at 0.5805 0.1412 0.5009; neighbours 5 Cl at 2.42–2.68 Å, 1 Nb at 2.90 Å
Nb ×1 at 0.3806 0.0000 0.9987; neighbours 5 Cl at 2.42–2.59 Å, 2 Nb at 2.90 Å
Nb ×1 at 0.6203 0.5000 0.0003; neighbours 5 Cl at 2.44–2.61 Å, 4 Nb at 2.89 Å
Cl ×1 at 0.1529 0.0000 0.7432; neighbours 2 Nb at 2.43 Å
Cl ×1 at 0.8486 0.5000 0.7439; neighbours 2 Nb at 2.44 Å
Cl ×1 at 0.8491 0.5000 0.2571; neighbours 2 Nb at 2.45 Å
Cl ×1 at 0.1502 0.0000 0.2558; neighbours 2 Nb at 2.45 Å
Cl ×2 at 0.5003 0.2497 0.7556; neighbours 2 Nb at 2.43 Å
Cl ×2 at 0.4998 0.2499 0.2446; neighbours 2 Nb at 2.44 Å
Cl ×2 at 0.2307 0.3436 0.6282; neighbours 2 Nb at 2.46–2.47 Å, 1 K at 3.29 Å
Cl ×2 at 0.7686 0.1556 0.6284; neighbours 2 Nb at 2.44 Å
Cl ×2 at 0.7699 0.1557 0.3721; neighbours 2 Nb at 2.46 Å, 1 K at 3.30 Å
Cl ×2 at 0.2304 0.3440 0.3719; neighbours 2 Nb at 2.46 Å, 1 K at 3.29 Å
Cl ×1 at 0.6613 0.0000 0.0052; neighbours 2 Nb at 2.58 Å, 1 K at 3.30 Å
Cl ×1 at 0.3374 0.5000 0.0004; neighbours 2 Nb at 2.59–2.61 Å, 2 K at 3.40 Å
Cl ×2 at 0.4210 0.0889 0.6265; neighbours 2 Nb at 2.42 Å
Cl ×2 at 0.5822 0.4105 0.6261; neighbours 2 Nb at 2.43 Å, 1 K at 3.27 Å
Cl ×2 at 0.5815 0.4108 0.3749; neighbours 2 Nb at 2.43 Å, 1 K at 3.26 Å
Cl ×2 at 0.4183 0.0887 0.3742; neighbours 2 Nb at 2.43 Å, 1 K at 3.29 Å
Cl ×2 at 0.1528 0.1811 0.4996; neighbours 2 Nb at 2.44 Å
Cl ×2 at 0.8475 0.3183 0.5005; neighbours 2 Nb at 2.44 Å
Cl ×2 at 0.1639 0.1931 0.9994; neighbours 2 Nb at 2.44 Å
Cl ×2 at 0.8349 0.3069 0.0005; neighbours 2 Nb at 2.44 Å
Cl ×2 at 0.4233 0.0959 0.8735; neighbours 2 Nb at 2.42–2.43 Å
Cl ×2 at 0.5743 0.4033 0.8743; neighbours 2 Nb at 2.44 Å, 1 K at 3.35 Å
Cl ×2 at 0.5747 0.4033 0.1262; neighbours 2 Nb at 2.44 Å, 1 K at 3.36 Å
Cl ×2 at 0.4239 0.0966 0.1258; neighbours 2 Nb at 2.44 Å, 1 K at 3.35 Å
Cl ×1 at 0.6851 0.0000 0.4952; neighbours 2 Nb at 2.68 Å, 1 K at 3.23 Å
Cl ×1 at 0.3150 0.5000 0.5005; neighbours 2 Nb at 2.72 Å, 2 K at 3.26 Å
Cl ×2 at 0.8993 0.0974 0.8713; neighbours 2 Nb at 2.44 Å
Cl ×2 at 0.1007 0.4010 0.8739; neighbours 2 Nb at 2.45–2.47 Å, 1 K at 3.21 Å
Cl ×2 at 0.1011 0.4010 0.1273; neighbours 2 Nb at 2.45–2.47 Å, 1 K at 3.20 Å
Cl ×2 at 0.8989 0.0993 0.1254; neighbours 2 Nb at 2.45–2.48 Å, 1 K at 3.19 Å
Cl ×2 at 0.1613 0.1868 0.7486; neighbours 2 Nb at 2.62 Å
Cl ×2 at 0.8393 0.3133 0.7506; neighbours 2 Nb at 2.61–2.63 Å
Cl ×2 at 0.8387 0.3134 0.2507; neighbours 2 Nb at 2.62–2.64 Å
Cl ×2 at 0.1614 0.1867 0.2502; neighbours 2 Nb at 2.63 Å
Volume 726.1 Å³ per formula unit, formation energy -1.543 eV/atom

### K2Nb3Cl7O5
Space group C2/c (No. 15), 68 atoms in the conventional cell
Cell: a = 16.653 Å, b = 8.825 Å, c = 11.066 Å, β = 113.57 °
K ×8 at 0.2986 0.5384 0.1434; neighbours 10 Cl at 3.16–3.99 Å
Nb ×8 at 0.4963 0.2888 0.0257; neighbours 3 O at 1.76–2.00 Å, 3 Cl at 2.40–2.68 Å
Nb ×4 at 0.0000 0.5358 0.7500; neighbours 4 O at 1.82–2.15 Å, 2 Cl at 2.39 Å
Cl ×8 at 0.3462 0.7163 0.8618; neighbours 1 Nb at 2.41 Å, 3 K at 3.16–3.84 Å
Cl ×8 at 0.1602 0.2063 0.0496; neighbours 1 Nb at 2.40 Å, 3 K at 3.30–3.61 Å
Cl ×8 at 0.3455 0.9212 0.1575; neighbours 1 Nb at 2.39 Å, 3 K at 3.25–3.99 Å
Cl ×4 at 0.5000 0.4106 0.2500; neighbours 2 Nb at 2.68 Å, 2 K at 3.28 Å
O ×8 at 0.4970 0.9021 0.6231; neighbours 2 Nb at 1.82–2.00 Å
O ×8 at 0.0031 0.2829 0.1228; neighbours 2 Nb at 1.76–2.15 Å
O ×4 at 0.0000 0.0000 0.0000; neighbours 2 Nb at 1.89 Å
Volume 372.7 Å³ per formula unit, formation energy -2.251 eV/atom

### K2SrNb6Cl18
Space group R-3 (No. 148), 81 atoms in the conventional cell
Cell: a = 9.257 Å, c = 25.786 Å
K ×6 at 0.6667 0.3333 0.5553; neighbours 12 Cl at 3.23–3.61 Å
Sr ×3 at 0.0000 0.0000 0.5000; neighbours 6 Cl at 2.89 Å
Nb ×18 at 0.5277 0.8327 0.6207; neighbours 5 Cl at 2.45–2.60 Å
Cl ×18 at 0.2306 0.9517 0.4371; neighbours 1 Nb at 2.60 Å, 1 Sr at 2.89 Å, 1 K at 3.23 Å
Cl ×18 at 0.1067 0.4731 0.5573; neighbours 2 Nb at 2.46 Å, 2 K at 3.50–3.61 Å
Cl ×18 at 0.8279 0.0713 0.3335; neighbours 2 Nb at 2.45 Å, 1 K at 3.51 Å
Volume 637.9 Å³ per formula unit, formation energy -1.781 eV/atom

### KYNb6Cl18
Space group R3 (No. 146), 78 atoms in the conventional cell
Cell: a = 9.199 Å, c = 25.286 Å
K ×3 at 0.3333 0.6667 0.4450; neighbours 12 Cl at 3.40–3.51 Å
Y ×3 at 0.0000 0.0000 0.5014; neighbours 6 Cl at 2.62–2.66 Å
Nb ×9 at 0.7071 0.1749 0.3800; neighbours 5 Cl at 2.44–2.66 Å, 1 Nb at 2.89 Å
Nb ×9 at 0.2942 0.8263 0.6198; neighbours 5 Cl at 2.44–2.63 Å, 1 Nb at 2.89 Å
Cl ×9 at 0.6112 0.5227 0.6659; neighbours 2 Nb at 2.44 Å
Cl ×9 at 0.3878 0.4771 0.3341; neighbours 2 Nb at 2.45 Å, 1 K at 3.47 Å
Cl ×9 at 0.7475 0.9613 0.4403; neighbours 1 Nb at 2.66 Å, 1 Y at 2.66 Å, 1 K at 3.40 Å
Cl ×9 at 0.2506 0.0352 0.5597; neighbours 1 Y at 2.62 Å, 1 Nb at 2.63 Å
Cl ×9 at 0.4803 0.0999 0.4441; neighbours 2 Nb at 2.45 Å, 1 K at 3.51 Å
Cl ×9 at 0.5204 0.9000 0.5558; neighbours 2 Nb at 2.45 Å, 1 K at 3.42 Å
Volume 617.7 Å³ per formula unit, formation energy -1.748 eV/atom

### K3NdCl6
Space group Fm-3m (No. 225), 40 atoms in the conventional cell
Cell: a = 11.169 Å
K ×8 at 0.7500 0.7500 0.7500; neighbours 12 Cl at 3.95 Å
K ×4 at 0.5000 0.0000 0.0000; neighbours 6 Cl at 2.90 Å
Nd ×4 at 0.0000 0.5000 0.5000; neighbours 6 Cl at 2.68 Å
Cl ×24 at 0.7402 0.5000 0.0000; neighbours 1 Nd at 2.68 Å, 5 K at 2.90–3.95 Å
Volume 348.3 Å³ per formula unit, formation energy -2.328 eV/atom

* * *

## Reactions of solids, 0 K

2 LiCl + ZnTe ⟶ Li2Te + ZnCl2   41 ± 4 kcal/mol
Cs2O + 2 AgF ⟶ 2 CsF + Ag2O   -95 ± 3 kcal/mol

* * *

## Mixtures of solids and their lowest-energy products at 0 K

LiCl + Tl: no products of lower energy found

BeO + Ir: no products of lower energy found

PtS2 + Pb -> PbS + PtS
Formation energies (eV): PtS2 −1.11; Pb 0.00; PbS −0.99; PtS −0.82.
ΔE = 1×(−0.99) + 1×(−0.82) − 1×(−1.11) − 1×(0.00) = −0.70 ± 0.14 eV

2 CrO3 + 5 K -> K4CrO4 + KCrO2
Formation energies (eV): CrO3 −6.0797; K 0.0000; K4CrO4 −16.6240; KCrO2 −8.5214.
ΔE = 1×(−16.6240) + 1×(−8.5214) − 2×(−6.0797) − 5×(0.0000) ≈ −12.99 ± 0.3 eV

SbF3 + TaF5: no products of lower energy found

NdN + ScN: no products of lower energy found

* * *

LiCl + ThCl4: no products of lower energy found
LiCl + Be: no products of lower energy found
2 MnO2 + As2O3 = Mn2As2O7   -2.17 ± 0.18 eV
As2S3 + 2 Ac = 2 As + Ac2S3   -11.52 ± 0.6 eV
RbF + Zn: no products of lower energy found
3 ZrI4 + 4 Dy = 3 Zr + 4 DyI3   -8.71 ± 0.4 eV
TlF3 + NdF3: no products of lower energy found
Ag2S + Sb2S3 = 2 AgSbS2   -0.24 ± 0.18 eV
3 Hg2F2 + 2 Lu = 6 Hg + 2 LuF3   -19.71 ± 0.3 eV
SnCl4 + SbCl3: no products of lower energy found

* * *

LiCl + Zr: no products of lower energy found

EuF3 + ZnF2: no products of lower energy found

BeS + SiS2: no products of lower energy found

Rh2S3 + SrS: no products of lower energy found

* * *

LiCl + SbCl5: no products of lower energy found

Gd2Te3 + Lu2Te3: no products of lower energy found

Ag2Se + Sm2Se3: no products of lower energy found

TbF3 + CdF2: no products of lower energy found

RbCl + Pb: no products of lower energy found

GaF3 + RuF3: no products of lower energy found

3 CuSe + 2 Gd → 3 Cu + Gd2Se3
Formation energies (kJ/mol): CuSe -41.8; Gd 0.0; Cu 0.0; Gd2Se3 -1044.3.
ΔE = 3×(0.0) + 1×(-1044.3) − 3×(-41.8) − 2×(0.0) ≈ -919 ± 30 kJ/mol

NdF3 + MoF6: no products of lower energy found

3 SnTe + 2 Ce → 3 Sn + Ce2Te3
Formation energies (kJ/mol): SnTe -57; Ce 0; Sn 0; Ce2Te3 -852.
ΔE = 3×(0) + 1×(-852) − 3×(-57) − 2×(0) = -681 ± 30 kJ/mol

BI3 + Ce → B + CeI3
Formation energies (kJ/mol): BI3 -40; Ce 0; B 0; CeI3 -657.
ΔE = 1×(0) + 1×(-657) − 1×(-40) − 1×(0) = -617 ± 10 kJ/mol

* * *

## Median bond lengths in relaxed crystals

bond: Li(I)–Cl, Li(I)–Cl
neighbours: 4, 6
average length, median (Å): 2.36, 2.54
average length, middle 80% (Å): 2.32–2.44, 2.47–2.65
crystals: 13, 48
example: LiCl, NaLi4Cl5

* * *

## Reactions of solids, 0 K

3 LiCl + K3N ⟶ Li3N + 3 KCl
Formation energies (eV): LiCl -4.250; K3N 1.928; Li3N -1.739; KCl -4.528.
ΔE = 1×(-1.739) + 3×(-4.528) − 3×(-4.250) − 1×(1.928) ≈ -4.50 ± 0.3 eV

Cs2S + BaO ⟶ Cs2O + BaS
Formation energies (eV): Cs2S -3.743; BaO -5.729; Cs2O -3.516; BaS -4.907.
ΔE = 1×(-3.516) + 1×(-4.907) − 1×(-3.743) − 1×(-5.729) ≈ 1.05 ± 0.11 eV

2 Ga2Se3 + 3 ZrF4 ⟶ 4 GaF3 + 3 ZrSe2
Formation energies (eV): Ga2Se3 -3.712; ZrF4 -19.887; GaF3 -11.765; ZrSe2 -4.563.
ΔE = 4×(-11.765) + 3×(-4.563) − 2×(-3.712) − 3×(-19.887) ≈ 6.34 ± 0.8 eV